# Solid-state reactions, energies at 0 K (computed, from a machine-learned potential)

2 P2O5 + Dy2O3 -> Dy2P4O13
Formation energies (kJ/mol): P2O5 -1522; Dy2O3 -1871; Dy2P4O13 -5531.
ΔE = 1×(-5531) − 2×(-1522) − 1×(-1871) = -616 ± 30 kJ/mol

5 TiO2 + 3 SrO -> Sr3Ti5O13
Formation energies (kJ/mol): TiO2 -948.7; SrO -593.2; Sr3Ti5O13 -6752.8.
ΔE = 1×(-6752.8) − 5×(-948.7) − 3×(-593.2) ≈ -230 ± 30 kJ/mol

RbCl + 2 PrCl3 -> RbPr2Cl7
Formation energies (kJ/mol): RbCl -436.0; PrCl3 -1041.4; RbPr2Cl7 -2524.8.
ΔE = 1×(-2524.8) − 1×(-436.0) − 2×(-1041.4) ≈ -6 ± 7 kJ/mol

UO3 + 3 La2O3 -> La6UO12
Formation energies (kJ/mol): UO3 -1242.6; La2O3 -1791.9; La6UO12 -6898.3.
ΔE = 1×(-6898.3) − 1×(-1242.6) − 3×(-1791.9) ≈ -280 ± 30 kJ/mol

As2O5 + 3 Tl2O -> 2 Tl3AsO4
Formation energies (kJ/mol): As2O5 -912.6; Tl2O -162.5; Tl3AsO4 -901.6.
ΔE = 2×(-901.6) − 1×(-912.6) − 3×(-162.5) ≈ -403 ± 30 kJ/mol

PdO + 2 Gd2O3 -> PdGd4O7
Formation energies (kJ/mol): PdO -113; Gd2O3 -1839; PdGd4O7 -3810.
ΔE = 1×(-3810) − 1×(-113) − 2×(-1839) = -19 ± 19 kJ/mol

3 Fe2O3 + 7 Na2O -> 2 Na7Fe3O8
Formation energies (kJ/mol): Fe2O3 -830; Na2O -414; Na7Fe3O8 -3015.
ΔE = 2×(-3015) − 3×(-830) − 7×(-414) = -642 ± 60 kJ/mol

2 CeO2 + ZrO2 -> Ce2ZrO6
Formation energies (kJ/mol): CeO2 -1103.4; ZrO2 -1099.8; Ce2ZrO6 -3271.8.
ΔE = 1×(-3271.8) − 2×(-1103.4) − 1×(-1099.8) ≈ 35 ± 14 kJ/mol


# Isostructural QP2O7, Q = Cr, Mo and W, P2_1 (No. 4) (±3 kJ/mol per atom)

CrP2O7: a 4.691 Å; b 7.813 Å; c 6.876 Å; β 106.3 °; volume per formula unit 120.9 Å³; formation energy from the elements -2200 kJ/mol. MoP2O7: a 4.882 Å; b 8.248 Å; c 6.996 Å; β 106.7 °; volume per formula unit 134.9 Å³; formation energy from the elements -2199 kJ/mol. WP2O7: a 4.902 Å; b 8.296 Å; c 6.986 Å; β 106.9 °; volume per formula unit 135.9 Å³; formation energy from the elements -2179 kJ/mol.


# Solid-state reactions, energies at 0 K

3 P2O5 + 4 CaO -> Ca4P6O19   -1173 ± 50 kJ/mol
CsF + 2 BeF2 -> CsBe2F5   -77 ± 6 kJ/mol
Sb2O5 + 5 Tl2O -> 2 Tl5SbO5   -272 ± 40 kJ/mol
B2O3 + 2 Ga2O3 -> Ga4B2O9   31 ± 20 kJ/mol
CdO + 3 PdO -> CdPd3O4   9 ± 13 kJ/mol
3 CaO + 2 SiO2 -> Ca3Si2O7   -227 ± 19 kJ/mol
6 LiCl + NiCl2 -> Li6NiCl8   1 ± 10 kJ/mol
3 P2O5 + Ga2O3 -> 2 GaP3O9   -445 ± 40 kJ/mol


2 P2O5 + CuO ⟶ CuP4O11   -40 ± 6 kcal/mol
PtF4 + PdF2 ⟶ PdPtF6   -17 ± 1.3 kcal/mol
4 HfS2 + 5 BaS ⟶ Ba5Hf4S13   -33 ± 12 kcal/mol


# Median bond lengths in relaxed crystals

| bond | neighbours | average length, median (Å) | average length, middle 80% (Å) | crystals | example |
| --- | --- | --- | --- | --- | --- |
| P–O | 3 | 1.59 | 1.47–1.65 | 64 | RbMo3Si2P6O25 |
| As–O | 3 | 1.79 | 1.76–1.81 | 150 | Ca3Ti3As4O16 |
| Sb–O | 3 | 2.00 | 1.95–2.05 | 353 | SiSbO4 |
| Bi–O | 3 | 2.10 | 2.06–2.25 | 139 | Pb2Bi12Cl6O17 |


# Isostructural Q5P6O25, Q = Si, Ge and Sn, R-3 (No. 148) (±0.03 eV/atom)

| compound | a (Å) | c (Å) | volume per formula unit (Å³) | Q–O distance (Å) | formation energy from the elements (eV/atom) |
| --- | --- | --- | --- | --- | --- |
| Si5P6O25 | 7.822 | 24.085 | 425.4 | 1.59 | -2.751 |
| Ge5P6O25 | 7.962 | 24.851 | 454.7 | 1.69 | -2.272 |
| Sn5P6O25 | 8.317 | 26.200 | 523.1 | 1.87 | -2.242 |


# Isostructural RP5O14, R = La, Ce, Pr, Nd, Sm, Eu, Gd, Tb and Dy, P2_1/c (No. 14)

| compound | a (Å) | b (Å) | c (Å) | β (°) | volume per formula unit (Å³) | R–O distance (Å) | energy of formation (eV/atom) |
| --- | --- | --- | --- | --- | --- | --- | --- |
| LaP5O14 | 8.766 | 9.076 | 13.093 | 90.8 | 260.4 | 2.45 | -2.673 |
| CeP5O14 | 8.742 | 9.021 | 13.035 | 90.8 | 257.0 | 2.42 | -2.668 |
| PrP5O14 | 8.733 | 8.992 | 13.008 | 90.8 | 255.3 | 2.40 | -2.659 |
| NdP5O14 | 8.723 | 8.959 | 12.977 | 90.8 | 253.5 | 2.39 | -2.661 |
| SmP5O14 | 8.705 | 8.909 | 12.930 | 90.7 | 250.7 | 2.36 | -2.659 |
| EuP5O14 | 8.699 | 8.892 | 12.907 | 90.7 | 249.6 | 2.35 | -2.612 |
| GdP5O14 | 8.688 | 8.861 | 12.879 | 90.7 | 247.9 | 2.34 | -2.660 |
| TbP5O14 | 8.674 | 8.836 | 12.858 | 90.7 | 246.3 | 2.32 | -2.662 |
| DyP5O14 | 8.664 | 8.815 | 12.836 | 90.7 | 245.1 | 2.31 | -2.664 |


# Isostructural M2P5O16, M = V, Cr, Fe, Co and Ni, Pc (No. 7)

compound  a (Å)  b (Å)  c (Å)   β (°)  M–O distance (Å)  energy of formation (eV/atom)
V2P5O16   5.003  6.685  18.591  91.0   1.82              -2.475
Cr2P5O16  4.928  6.631  18.495  90.8   1.83              -2.371
Fe2P5O16  4.971  6.659  18.398  90.7   1.84              -2.188
Co2P5O16  4.782  6.514  18.181  91.4   1.82              -2.047
Ni2P5O16  4.755  6.498  18.404  90.6   1.83              -1.972